# Crystal structures (calculated, ±5 kJ/mol per atom)

### Rb2MnH3P2O8F2
Space group P2_1 (No. 4), 36 atoms in the conventional cell
Cell: a = 7.315 Å, b = 7.785 Å, c = 8.543 Å, β = 114.32 °
Rb ×2 at 0.6327 0.6678 0.9379
Rb ×2 at 0.3723 0.3371 0.5580
Mn ×2 at 0.0003 0.4983 0.7535
P ×2 at 0.1692 0.8612 0.6301
P ×2 at 0.8195 0.1318 0.8620
H ×2 at 0.2106 0.7120 0.4386
H ×2 at 0.7912 0.2921 0.0540
H ×2 at 0.4681 0.9956 0.7465
O ×2 at 0.2892 0.7325 0.5650
O ×2 at 0.7067 0.2663 0.9322
O ×2 at 0.0214 0.5432 0.9810
O ×2 at 0.9811 0.4569 0.5235
O ×2 at 0.3321 0.9820 0.7575
O ×2 at 0.6587 0.0137 0.7424
O ×2 at 0.0694 0.7723 0.7304
O ×2 at 0.9221 0.2267 0.7646
F ×2 at 0.7311 0.5510 0.6664
F ×2 at 0.2695 0.4486 0.8362
Volume 221.7 Å³ per formula unit, formation energy -3946 kJ/mol

### RbMnH2OF4
Space group C2/c (No. 15), 72 atoms in the conventional cell
Cell: a = 13.729 Å, b = 6.417 Å, c = 10.418 Å, β = 103.74 °
Rb ×8 at 0.0783 0.2583 0.9370
Mn ×4 at 0.2500 0.7500 0.0000
Mn ×4 at 0.5000 0.2536 0.7500
H ×8 at 0.3191 0.5834 0.8010
H ×8 at 0.2039 0.6080 0.7499
O ×8 at 0.2629 0.6738 0.8052
F ×8 at 0.1040 0.7462 0.9375
F ×8 at 0.2498 0.0229 0.9598
F ×8 at 0.0700 0.9593 0.6858
F ×8 at 0.0731 0.5496 0.6906
Volume 111.4 Å³ per formula unit, formation energy -2028 kJ/mol

### MnH12SiO6F6
Space group P-3 (No. 147), 78 atoms in the conventional cell
Cell: a = 9.590 Å, c = 9.756 Å
Mn ×1 at 0.0000 0.0000 0.5000
Mn ×2 at 0.6667 0.3333 0.8219
Si ×1 at 0.0000 0.0000 0.0000
Si ×2 at 0.6667 0.3333 0.3216
H ×6 at 0.8418 0.0337 0.2739
H ×6 at 0.8391 0.1503 0.3844
H ×6 at 0.6935 0.1715 0.0484
H ×6 at 0.8047 0.1603 0.9378
H ×6 at 0.4816 0.0178 0.7144
H ×6 at 0.5096 0.1393 0.5955
O ×6 at 0.8516 0.0570 0.3711
O ×6 at 0.7143 0.1773 0.9508
O ×6 at 0.5390 0.1301 0.6884
F ×6 at 0.1274 0.1563 0.0997
F ×6 at 0.6409 0.1785 0.2216
F ×6 at 0.5112 0.2042 0.4206
Volume 259.0 Å³ per formula unit, formation energy -4547 kJ/mol

### MnTiH12O6F6
Space group R-3 (No. 148), 78 atoms in the conventional cell
Cell: a = 9.713 Å, c = 9.991 Å
Ti ×3 at 0.6667 0.3333 0.8333
Mn ×3 at 0.0000 0.0000 0.0000
H ×18 at 0.2951 0.0789 0.8924
H ×18 at 0.8370 0.3127 0.1150
O ×18 at 0.1839 0.0025 0.8766
F ×18 at 0.4916 0.2065 0.9410
Volume 272.1 Å³ per formula unit, formation energy -4556 kJ/mol

### Tl2MnH2OF5
Space group Cmcm (No. 63), 44 atoms in the conventional cell
Cell: a = 9.601 Å, b = 7.816 Å, c = 8.304 Å
Mn ×4 at 0.0000 0.0000 0.5000
Tl ×8 at 0.2071 0.6980 0.7500
H ×8 at 0.0000 0.3751 0.8439
O ×4 at 0.0000 0.4502 0.7500
F ×4 at 0.0000 0.9933 0.2500
F ×8 at 0.6930 0.5000 0.0000
F ×8 at 0.0000 0.2389 0.0075
Volume 155.8 Å³ per formula unit, formation energy -2107 kJ/mol

### MnZrH10O5F6
Space group C2 (No. 5), 92 atoms in the conventional cell
Cell: a = 15.612 Å, b = 7.471 Å, c = 8.763 Å, β = 122.80 °
Zr ×2 at 0.5000 0.7549 0.5000
Zr ×2 at 0.0000 0.7566 0.5000
Mn ×4 at 0.2310 0.0055 0.2754
H ×4 at 0.3603 0.4787 0.0990
H ×4 at 0.2415 0.4936 0.0130
H ×4 at 0.3063 0.5075 0.4410
H ×4 at 0.3853 0.8114 0.8861
H ×4 at 0.0674 0.2165 0.2171
H ×4 at 0.0687 0.7991 0.2228
H ×4 at 0.4233 0.9936 0.1314
H ×4 at 0.2921 0.8993 0.6201
H ×4 at 0.3858 0.1080 0.9583
H ×4 at 0.3314 0.1862 0.6902
O ×4 at 0.3714 0.7285 0.7879
O ×4 at 0.3709 0.2776 0.7826
O ×4 at 0.2542 0.0056 0.5520
O ×4 at 0.2950 0.4999 0.9878
O ×4 at 0.3775 0.9925 0.9995
F ×4 at 0.0184 0.1899 0.7388
F ×4 at 0.0235 0.8233 0.7437
F ×4 at 0.4897 0.0065 0.3587
F ×4 at 0.4112 0.5055 0.4331
F ×4 at 0.3505 0.1916 0.3870
F ×4 at 0.3504 0.8202 0.3877
Volume 214.8 Å³ per formula unit, formation energy -4438 kJ/mol

### Mn2ZrH12O6F8
Space group C2/c (No. 15), 116 atoms in the conventional cell
Cell: a = 11.176 Å, b = 8.090 Å, c = 12.571 Å, β = 111.39 °
Zr ×4 at 0.0000 0.7336 0.7500
Mn ×8 at 0.8211 0.3930 0.7877
H ×8 at 0.4482 0.3100 0.4656
H ×8 at 0.7746 0.0796 0.0502
H ×8 at 0.4349 0.4062 0.3537
H ×8 at 0.3689 0.9732 0.0172
H ×8 at 0.3939 0.2362 0.1192
H ×8 at 0.7660 0.8223 0.1062
O ×8 at 0.0421 0.2011 0.6084
O ×8 at 0.8151 0.2785 0.6346
O ×8 at 0.7991 0.4783 0.9428
F ×8 at 0.0044 0.5274 0.8552
F ×8 at 0.8106 0.6438 0.7132
F ×8 at 0.6159 0.4291 0.7303
F ×8 at 0.4127 0.3173 0.5833
Volume 264.6 Å³ per formula unit, formation energy -5638 kJ/mol

### MoH8N3F6
Space group P-1 (No. 2), 18 atoms in the conventional cell
Cell: a = 6.389 Å, b = 6.557 Å, c = 6.702 Å, α = 94.06 °, β = 117.21 °, γ = 114.50 °
Mo ×1 at 0.0000 0.0000 0.0000
H ×2 at 0.5358 0.4743 0.7403
H ×2 at 0.3249 0.1951 0.7039
H ×2 at 0.6605 0.2943 0.8251
H ×2 at 0.4590 0.2520 0.5362
N ×2 at 0.4951 0.3026 0.7024
N ×1 at 0.0000 0.5000 0.5000
F ×2 at 0.9501 0.9424 0.2569
F ×2 at 0.6058 0.7690 0.7562
F ×2 at 0.0665 0.7407 0.9839
Volume 215.2 Å³ per formula unit, formation energy -1854 kJ/mol